## SmGSi3 in I4mm (No. 107): G = Co, Rh and Ir (computed, from a machine-learned potential, ±0.05 eV/atom)

SmCoSi3: a 4.064 Å; c 9.558 Å; G–Si distance 2.22 Å; energy of formation -0.668 eV/atom. SmRhSi3: a 4.165 Å; c 9.758 Å; G–Si distance 2.32 Å; energy of formation -0.818 eV/atom. SmIrSi3: a 4.185 Å; c 9.757 Å; G–Si distance 2.33 Å; energy of formation -0.824 eV/atom.


## Relaxed crystal structures (±6 kJ/mol per atom)

### SmSi2
Space group I4_1/amd (No. 141), 12 atoms in the conventional cell, origin choice 2
Cell: a = 4.156 Å, c = 13.558 Å
Sm ×4 at 0.5000 0.7500 0.8750; neighbours 12 Si at 3.06–3.15 Å, 8 Sm at 3.98–4.16 Å
Si ×8 at 0.0000 0.7500 0.2097; neighbours 3 Si at 2.30–2.35 Å, 6 Sm at 3.06–3.15 Å
Volume 58.5 Å³ per formula unit, formation energy -186 kJ/mol

---

### UH12C2N6S2O13
Space group P1 (No. 1), 72 atoms in the conventional cell
Cell: a = 6.845 Å, b = 6.849 Å, c = 17.786 Å, α = 81.05 °, β = 81.68 °, γ = 73.47 °
U: neighbours 6 O at 1.78–2.35 Å
H: neighbours 1 N at 1.00 Å
C: neighbours 3 N at 1.32–1.34 Å
S: neighbours 4 O at 1.45–1.50 Å
N: neighbours 2 H at 1.00 Å, 1 C at 1.32–1.34 Å
O: neighbours 0 to 1 O at 1.20 Å, 0 to 1 U at 1.78–2.35 Å, 0 to 1 S at 1.45–1.50 Å
Volume 392.6 Å³ per formula unit, formation energy -3010 kJ/mol

---

### BaSrO2
Space group R-3m (No. 166), 12 atoms in the conventional cell
Cell: a = 3.759 Å, c = 18.520 Å
Ba ×3 at 0.3333 0.6667 0.6667; neighbours 6 O at 2.72 Å
Sr ×3 at 0.6667 0.3333 0.8333; neighbours 6 O at 2.61 Å
O ×6 at 0.3333 0.6667 0.9116; neighbours 3 Sr at 2.61 Å, 3 Ba at 2.72 Å
Volume 75.6 Å³ per formula unit, formation energy -1137 kJ/mol

---

### Li8CoFe7P12O48
Space group P1 (No. 1), 76 atoms in the conventional cell
Cell: a = 8.386 Å, b = 8.570 Å, c = 11.792 Å, α = 89.97 °, β = 89.97 °, γ = 89.86 °
Li: neighbours 4 O at 1.87–2.09 Å
Fe: neighbours 6 O at 1.78–2.07 Å
Co: neighbours 6 O at 1.86–2.04 Å
P: neighbours 4 O at 1.49–1.59 Å
O: neighbours 1 P at 1.49–1.59 Å, 0 to 1 Fe at 1.78–2.07 Å, 0 to 1 Li at 1.87–2.09 Å, 0 to 1 Co at 1.86–2.04 Å
Volume 847.4 Å³ per formula unit, formation energy -16275 kJ/mol


## Crystal structures of NaSm9Si6S2O24 (±30 kJ/mol)

a) Pc, 550.3 Å³ per formula unit, energy above the lowest 0.0 kJ/mol; a = 9.719 Å, b = 6.723 Å, c = 19.441 Å, β = 120.0 °
   Na: 9 O at 2.42–2.97 Å
   Sm: 6 to 9 O at 2.28–3.24 Å, 0 to 2 S at 2.88–2.99 Å
   Si: 4 O at 1.59–1.65 Å
   S: 6 Sm at 2.88–2.99 Å
   O: 1 Si at 1.59–1.65 Å, 2 to 3 Sm at 2.28–3.24 Å, 0 to 1 Na at 2.42–2.97 Å
b) P3, 550.7 Å³ per formula unit, energy above the lowest 1.4 kJ/mol; a = 9.729 Å, c = 6.718 Å
   Na: 9 O at 2.43–2.92 Å
   Sm: 6 to 9 O at 2.27–3.25 Å, 0 to 2 S at 2.90–2.97 Å
   Si: 4 O at 1.59–1.65 Å
   S: 6 Sm at 2.90–2.97 Å
   O: 1 Si at 1.59–1.65 Å, 2 to 3 Sm at 2.27–3.25 Å, 0 to 1 Na at 2.43–2.92 Å


## SmQ2Si2 in I4/mmm (No. 139): Q = Co, Rh and Ir (±0.05 eV per atom)

| compound | a (Å) | c (Å) | volume per formula unit (Å³) | formation energy (eV per formula unit) |
| --- | --- | --- | --- | --- |
| SmCo2Si2 | 3.904 | 9.842 | 75.0 | -3.96 |
| SmRh2Si2 | 4.049 | 9.993 | 81.9 | -5.62 |
| SmIr2Si2 | 4.062 | 9.989 | 82.4 | -5.39 |


## Crystal structures of SmNi2Sn2 (±0.8 kcal/mol)

a) I4/mmm, 97.9 Å³ per formula unit, relative energy 5.7 kcal/mol
   Sm: 10 Sn at 3.37–3.83 Å, 8 Ni at 3.39 Å, 4 Sm at 4.33 Å
   Ni: 4 Sn at 2.48 Å, 4 Ni at 3.06 Å, 4 Sm at 3.39 Å
   Sn: 4 Ni at 2.48 Å, 1 Sn at 2.79 Å, 5 Sm at 3.37–3.83 Å
b) P4/nmm, 95.7 Å³ per formula unit, relative energy 0.0 kcal/mol
   Sm: 9 Ni at 3.27–3.93 Å, 9 Sn at 3.29–3.73 Å, 4 Sm at 4.35 Å
   Ni: 4 Sn at 2.52 Å, 4 Ni at 3.07 Å, 4 Sm at 3.27 Å
   Ni: 5 Sn at 2.47–2.54 Å, 5 Sm at 3.34–3.93 Å
   Sn: 4 Ni at 2.54 Å, 4 Sn at 3.07 Å, 4 Sm at 3.40 Å
   Sn: 5 Ni at 2.47–2.52 Å, 5 Sm at 3.29–3.73 Å


## Relaxed crystal structures (±0.05 eV/atom)

SmNi3Sn2
Space group P6/mmm (No. 191), 18 atoms in the conventional cell
Cell: a = 9.504 Å, c = 4.018 Å
Sm ×1 at 0.0000 0.0000 0.0000; neighbours 6 Ni at 3.04 Å, 12 Sn at 3.67 Å, 2 Sm at 4.02 Å
Sm ×2 at 0.3333 0.6667 0.5000; neighbours 12 Ni at 3.17–3.40 Å, 6 Sn at 3.22 Å, 2 Sm at 4.02 Å
Ni ×6 at 0.1846 0.3692 0.0000; neighbours 4 Sn at 2.56 Å, 4 Ni at 2.61–3.04 Å, 3 Sm at 3.04–3.17 Å
Ni ×3 at 0.5000 0.0000 0.0000; neighbours 4 Ni at 2.61 Å, 4 Sn at 2.62 Å, 4 Sm at 3.40 Å
Sn ×6 at 0.3226 0.0000 0.5000; neighbours 6 Ni at 2.56–2.62 Å, 3 Sn at 3.07–3.37 Å, 4 Sm at 3.22–3.67 Å
Volume 104.8 Å³ per formula unit, formation energy -0.442 eV/atom
Same arrangement of atoms: DyNi3Sn2, TbNi3Sn2, YNi3Sn2

---

Mg6CBi
Space group P1 (No. 1), 16 atoms in the conventional cell
Cell: a = 4.298 Å, b = 8.546 Å, c = 9.791 Å, α = 90.09 °, β = 90.01 °, γ = 90.09 °
Mg ×1 at 0.8743 0.1362 0.5497; neighbours 1 C at 2.23 Å, 6 Mg at 3.00–3.40 Å, 2 Bi at 3.06 Å
Mg ×1 at 0.8748 0.7501 0.6320; neighbours 1 C at 2.23 Å, 8 Mg at 3.06–3.52 Å, 1 Bi at 3.09 Å
Mg ×1 at 0.8743 0.8590 0.9298; neighbours 1 C at 2.19 Å, 7 Mg at 2.87–3.17 Å, 1 Bi at 2.89 Å
Mg ×1 at 0.8752 0.1878 0.8717; neighbours 1 C at 2.20 Å, 9 Mg at 2.87–3.52 Å, 1 Bi at 2.88 Å
Mg ×1 at 0.3747 0.9901 0.7212; neighbours 2 C at 2.15 Å, 8 Mg at 3.00–3.17 Å, 1 Bi at 3.37 Å
Mg ×1 at 0.3771 0.4301 0.6814; neighbours 2 Bi at 3.00 Å, 6 Mg at 3.06–3.52 Å
Mg ×1 at 0.3755 0.7479 0.1309; neighbours 1 C at 2.23 Å, 7 Mg at 3.06–3.52 Å, 1 Bi at 3.09 Å
Mg ×1 at 0.3758 0.3626 0.0508; neighbours 1 C at 2.23 Å, 7 Mg at 3.00–3.52 Å, 2 Bi at 3.06 Å
Mg ×1 at 0.3750 0.3130 0.3733; neighbours 1 C at 2.20 Å, 8 Mg at 2.87–3.52 Å, 1 Bi at 2.88 Å
Mg ×1 at 0.3758 0.6426 0.4301; neighbours 1 C at 2.19 Å, 7 Mg at 2.87–3.17 Å, 1 Bi at 2.89 Å
Mg ×1 at 0.8755 0.5090 0.2230; neighbours 2 C at 2.15 Å, 8 Mg at 3.00–3.17 Å, 1 Bi at 3.37 Å
Mg ×1 at 0.8723 0.0711 0.1805; neighbours 2 Bi at 3.00 Å, 5 Mg at 3.05–3.52 Å
Bi ×1 at 0.8773 0.5253 0.8787; neighbours 8 Mg at 2.88–3.37 Å
Bi ×1 at 0.3724 0.9755 0.3768; neighbours 8 Mg at 2.88–3.37 Å
C ×1 at 0.8747 0.9838 0.7347; neighbours 6 Mg at 2.15–2.23 Å
C ×1 at 0.3755 0.5158 0.2355; neighbours 6 Mg at 2.15–2.23 Å
Volume 179.8 Å³ per formula unit, formation energy 0.067 eV/atom


## Crystal structures of SmNi3Sn2 (±7 meV/atom)

a) P6/mmm, 104.8 Å³ per formula unit, relative energy 111 meV/atom; a = 9.504 Å, c = 4.018 Å
   Sm (0.000, 0.000, 0.000): 6 Ni at 3.04 Å, 12 Sn at 3.67 Å, 2 Sm at 4.02 Å
   Sm (0.333, 0.667, 0.500): 12 Ni at 3.17–3.40 Å, 6 Sn at 3.22 Å, 2 Sm at 4.02 Å
   Ni (0.185, 0.369, 0.000): 4 Sn at 2.56 Å, 4 Ni at 2.61–3.04 Å, 3 Sm at 3.04–3.17 Å
   Ni (0.500, 0.000, 0.000): 4 Ni at 2.61 Å, 4 Sn at 2.62 Å, 4 Sm at 3.40 Å
   Sn (0.323, 0.000, 0.500): 6 Ni at 2.56–2.62 Å, 3 Sn at 3.07–3.37 Å, 4 Sm at 3.22–3.67 Å

b) P-62m, 104.7 Å³ per formula unit, relative energy 0 meV/atom; a = 9.257 Å, c = 4.231 Å
   Sm (0.333, 0.667, 0.000): 9 Ni at 3.14–3.31 Å, 9 Sn at 3.42–3.48 Å, 2 Sm at 4.23 Å
   Sm (0.000, 0.000, 0.500): 12 Ni at 3.04–3.41 Å, 6 Sn at 3.20 Å, 2 Sm at 4.23 Å
   Ni (0.165, 0.378, 0.500): 4 Sn at 2.47–2.58 Å, 3 Ni at 2.65–2.72 Å, 3 Sm at 3.04–3.14 Å
   Ni (0.710, 0.000, 0.000): 4 Sn at 2.55–2.67 Å, 4 Ni at 2.72 Å, 4 Sm at 3.31–3.41 Å
   Sn (0.260, 0.000, 0.000): 6 Ni at 2.52–2.55 Å, 4 Sm at 3.20–3.48 Å, 2 Sn at 3.31 Å
   Sn (0.535, 0.000, 0.500): 6 Ni at 2.47–2.67 Å, 2 Sn at 3.31 Å, 4 Sm at 3.42 Å


## Sr2SmXO6 in Fm-3m (No. 225): X = V, Cr, Mn and Fe (±0.03 eV per atom)

Sr2SmVO6: a 8.183 Å; volume per formula unit 137.0 Å³; X–O distance 1.87 Å; formation energy from the elements -30.64 eV per formula unit. Sr2SmCrO6: a 8.144 Å; volume per formula unit 135.0 Å³; X–O distance 1.86 Å; formation energy from the elements -28.16 eV per formula unit. Sr2SmMnO6: a 8.075 Å; volume per formula unit 131.6 Å³; X–O distance 1.88 Å; formation energy from the elements -27.55 eV per formula unit. Sr2SmFeO6: a 8.097 Å; volume per formula unit 132.7 Å³; X–O distance 1.85 Å; formation energy from the elements -26.45 eV per formula unit.


## Relaxed crystal structure (±0.7 kcal/mol per atom)

### Sr2Cu2SmTaO8
Space group P4/mmm (No. 123), 14 atoms in the conventional cell
Cell: a = 3.897 Å, c = 11.542 Å
Sr ×2 at 0.5000 0.5000 0.8000
Sm ×1 at 0.5000 0.5000 0.5000
Ta ×1 at 0.0000 0.0000 0.0000
Cu ×2 at 0.0000 0.0000 0.6419
O ×4 at 0.5000 0.0000 0.6277
O ×2 at 0.0000 0.5000 0.0000
O ×2 at 0.0000 0.0000 0.1692
Volume 175.3 Å³ per formula unit, formation energy -868 kcal/mol


## Crystal structures of Sr2Cu2SmTaO8 (±2 kcal/mol)

a) I4/mcm, 172.6 Å³ per formula unit, relative energy 0.0 kcal/mol
   Sr: 12 O at 2.73–3.36 Å
   Sm: 8 O at 2.42–2.44 Å
   Ta: 6 O at 1.95–1.99 Å
   Cu: 5 O at 1.93–2.21 Å
   O: 2 Ta at 1.99 Å, 4 Sr at 2.73–3.36 Å
   O: 2 Cu at 1.93 Å, 2 Sm at 2.42–2.44 Å, 2 Sr at 2.77–2.79 Å
   O: 1 Ta at 1.95 Å, 1 Cu at 2.21 Å, 4 Sr at 2.75 Å

b) P4/mmm, 175.3 Å³ per formula unit, relative energy 7.1 kcal/mol
   Sr: 12 O at 2.78–3.02 Å
   Sm: 8 O at 2.44 Å
   Ta: 6 O at 1.95 Å
   Cu: 5 O at 1.96–2.18 Å
   O: 2 Cu at 1.96 Å, 2 Sm at 2.44 Å, 2 Sr at 2.78 Å
   O: 2 Ta at 1.95 Å, 4 Sr at 3.02 Å
   O: 1 Ta at 1.95 Å, 1 Cu at 2.18 Å, 4 Sr at 2.78 Å